Relaxed crystal structures (computed, ±5 kJ/mol per atom)

HoTmHg2
Space group Fm-3m (No. 225), 16 atoms in the conventional cell
Cell: a = 7.261 Å
Ho ×4 at 0.5000 0.0000 0.0000; neighbours 8 Hg at 3.14 Å, 6 Tm at 3.63 Å
Tm ×4 at 0.5000 0.5000 0.0000; neighbours 8 Hg at 3.14 Å, 6 Ho at 3.63 Å
Hg ×8 at 0.2500 0.2500 0.2500; neighbours 4 Tm at 3.14 Å, 4 Ho at 3.14 Å
Volume 95.7 Å³ per formula unit, formation energy -251 kJ/mol
Same arrangement of atoms: ErScZn2, PrNdHg2, LuAgHg2, NaLi2Bi

---

RhN7ClO6
Space group P1 (No. 1), 15 atoms in the conventional cell
Cell: a = 5.981 Å, b = 6.314 Å, c = 7.084 Å, α = 107.57 °, β = 91.19 °, γ = 99.97 °
Rh ×1 at 0.3045 0.2528 0.2652; neighbours 3 N at 1.70–2.03 Å, 2 O at 2.25 Å
N ×1 at 0.1111 0.2041 0.4277; neighbours 1 Rh at 1.70 Å
N ×1 at 0.3810 0.5297 0.2776; neighbours 1 Rh at 1.70 Å
N ×1 at 0.5936 0.2099 0.3937; neighbours 1 Cl at 1.64 Å, 1 Rh at 2.03 Å
N ×1 at 0.9077 0.5587 0.7267
N ×1 at 0.3988 0.9248 0.9544; neighbours 3 O at 1.21–1.28 Å
N ×1 at 0.8443 0.6778 0.1883; neighbours 2 O at 1.19 Å
N ×1 at 0.0054 0.2213 0.0128; neighbours 1 O at 1.12 Å
Cl ×1 at 0.5518 0.0443 0.5333; neighbours 1 N at 1.64 Å
O ×1 at 0.0100 0.0936 0.8640; neighbours 1 N at 1.12 Å
O ×1 at 0.4805 0.1347 0.9836; neighbours 1 N at 1.28 Å, 1 Rh at 2.26 Å
O ×1 at 0.2675 0.8863 0.0851; neighbours 1 N at 1.28 Å, 1 Rh at 2.25 Å
O ×1 at 0.4408 0.7767 0.8140; neighbours 1 N at 1.21 Å
O ×1 at 0.9209 0.6698 0.3421; neighbours 1 N at 1.19 Å
O ×1 at 0.7869 0.8249 0.1361; neighbours 1 N at 1.20 Å
Volume 250.4 Å³ per formula unit, formation energy 1394 kJ/mol

---

MnH7PO7
Space group Pbca (No. 61), 128 atoms in the conventional cell
Cell: a = 10.139 Å, b = 10.420 Å, c = 10.712 Å
Mn ×8 at 0.9144 0.7983 0.7460; neighbours 6 O at 2.09–2.22 Å
P ×8 at 0.8470 0.4923 0.6320; neighbours 4 O at 1.49–1.59 Å
H ×8 at 0.1566 0.6667 0.8240; neighbours 1 O at 0.98 Å
H ×8 at 0.0442 0.5771 0.7792; neighbours 1 O at 0.98 Å
H ×8 at 0.8194 0.7921 0.0004; neighbours 1 O at 0.98 Å
H ×8 at 0.7653 0.6684 0.9374; neighbours 1 O at 0.98 Å
H ×8 at 0.1334 0.8432 0.6018; neighbours 1 O at 0.97 Å
H ×8 at 0.0267 0.8518 0.4989; neighbours 1 O at 0.97 Å
H ×8 at 0.8949 0.4930 0.4312; neighbours 1 O at 1.00 Å
O ×8 at 0.7482 0.4128 0.7008; neighbours 1 P at 1.49 Å, 1 Mn at 2.09 Å
O ×8 at 0.9906 0.4572 0.6613; neighbours 1 P at 1.53 Å, 1 Mn at 2.16 Å
O ×8 at 0.8273 0.6371 0.6496; neighbours 1 P at 1.53 Å, 1 Mn at 2.16 Å
O ×8 at 0.8230 0.4636 0.4876; neighbours 1 H at 1.00 Å, 1 P at 1.59 Å
O ×8 at 0.0603 0.6592 0.8204; neighbours 2 H at 0.98 Å, 1 Mn at 2.22 Å
O ×8 at 0.8027 0.7528 0.9189; neighbours 2 H at 0.98 Å, 1 Mn at 2.22 Å
O ×8 at 0.0396 0.8565 0.5886; neighbours 2 H at 0.97 Å, 1 Mn at 2.20 Å
Volume 141.5 Å³ per formula unit, formation energy -2476 kJ/mol

---

Cu2SnS3
Space group Imm2 (No. 44), 12 atoms in the conventional cell
Cell: a = 3.861 Å, b = 11.454 Å, c = 5.384 Å
Cu ×4 at 0.5000 0.8290 0.4890; neighbours 4 S at 2.29–2.36 Å
Sn ×2 at 0.0000 0.0000 0.0206; neighbours 4 S at 2.37–2.48 Å
S ×4 at 0.0000 0.8261 0.2597; neighbours 3 Cu at 2.29 Å, 1 Sn at 2.37 Å
S ×2 at 0.5000 0.0000 0.7319; neighbours 2 Cu at 2.36 Å, 2 Sn at 2.48 Å
Volume 119.1 Å³ per formula unit, formation energy -269 kJ/mol